## Crystal structures (computed, from a machine-learned potential, ±3 kJ/mol per atom)

### NaNbO2F2
Space group P2_1/c (No. 14), 24 atoms in the conventional cell
Cell: a = 7.898 Å, b = 5.347 Å, c = 7.605 Å, β = 101.55 °
Na ×4 at 0.8556 0.2287 0.1288; neighbours 5 F at 2.23–2.92 Å, 2 O at 2.45–2.84 Å
Nb ×4 at 0.3460 0.2685 0.6750; neighbours 4 O at 1.79–2.19 Å, 2 F at 2.00–2.02 Å
O ×4 at 0.4534 0.5678 0.7921; neighbours 2 Nb at 1.89–1.94 Å, 1 Na at 2.84 Å
O ×4 at 0.3255 0.1442 0.9439; neighbours 2 Nb at 1.79–2.19 Å, 1 Na at 2.45 Å
F ×4 at 0.8802 0.5645 0.3103; neighbours 1 Nb at 2.02 Å, 3 Na at 2.23–2.92 Å
F ×4 at 0.8070 0.4704 0.8831; neighbours 1 Nb at 2.00 Å, 2 Na at 2.24–2.31 Å
Volume 78.7 Å³ per formula unit, formation energy -1757 kJ/mol

---

### Na11TiNb2Si4P2O24F2
Space group P-1 (No. 2), 46 atoms in the conventional cell
Cell: a = 5.484 Å, b = 7.126 Å, c = 14.405 Å, α = 92.21 °, β = 95.28 °, γ = 90.82 °
Na ×2 at 0.2452 0.7373 0.0786; neighbours 6 O at 2.24–3.02 Å
Na ×2 at 0.2900 0.0038 0.2638; neighbours 1 F at 2.27 Å, 7 O at 2.29–2.86 Å
Na ×2 at 0.8174 0.0170 0.1023; neighbours 4 O at 2.21–2.38 Å
Na ×1 at 0.0000 0.5000 0.5000; neighbours 6 O at 2.33–2.51 Å
Na ×2 at 0.8057 0.4929 0.1329; neighbours 6 O at 2.23–2.58 Å
Na ×2 at 0.4924 0.2431 0.5013; neighbours 2 F at 2.27–2.39 Å, 4 O at 2.29–2.55 Å
Ti ×1 at 0.0000 0.0000 0.5000; neighbours 4 O at 1.98–2.10 Å, 2 F at 2.02 Å
Nb ×2 at 0.2988 0.4897 0.2824; neighbours 6 O at 1.76–2.22 Å
Si ×2 at 0.1829 0.2242 0.6974; neighbours 4 O at 1.59–1.65 Å
Si ×2 at 0.7954 0.2040 0.3148; neighbours 4 O at 1.60–1.65 Å
P ×2 at 0.3125 0.2547 0.0665; neighbours 4 O at 1.53–1.57 Å
O ×2 at 0.0078 0.3183 0.2705; neighbours 1 Si at 1.61 Å, 1 Nb at 1.99 Å, 2 Na at 2.56–2.75 Å
O ×2 at 0.8377 0.1996 0.4258; neighbours 1 Si at 1.60 Å, 1 Ti at 1.98 Å, 2 Na at 2.29–2.47 Å
O ×2 at 0.2524 0.4299 0.1292; neighbours 1 P at 1.57 Å, 1 Nb at 2.22 Å, 2 Na at 2.33–2.50 Å
O ×2 at 0.2033 0.0081 0.7345; neighbours 2 Si at 1.65 Å, 3 Na at 2.38–2.78 Å
O ×2 at 0.3218 0.5127 0.4051; neighbours 1 Nb at 1.76 Å, 3 Na at 2.32–2.55 Å
O ×2 at 0.5294 0.2815 0.2804; neighbours 1 Si at 1.61 Å, 1 Nb at 1.96 Å, 1 Na at 2.35 Å
O ×2 at 0.5685 0.6692 0.2547; neighbours 1 Si at 1.63 Å, 1 Nb at 2.02 Å, 3 Na at 2.58–3.02 Å
O ×2 at 0.5887 0.2566 0.0576; neighbours 1 P at 1.53 Å, 3 Na at 2.21–2.24 Å
O ×2 at 0.2340 0.0709 0.1092; neighbours 1 P at 1.54 Å, 3 Na at 2.29–2.40 Å
O ×2 at 0.1714 0.2722 0.9701; neighbours 1 P at 1.54 Å, 3 Na at 2.28–2.33 Å
O ×2 at 0.0556 0.6981 0.2533; neighbours 1 Si at 1.64 Å, 1 Nb at 2.04 Å, 3 Na at 2.51–2.83 Å
O ×2 at 0.1603 0.2206 0.5863; neighbours 1 Si at 1.59 Å, 1 Ti at 2.10 Å, 2 Na at 2.29–2.51 Å
F ×2 at 0.2861 0.0006 0.4209; neighbours 1 Ti at 2.02 Å, 3 Na at 2.27–2.39 Å
Volume 560.0 Å³ per formula unit, formation energy -12471 kJ/mol

---

### NaPrTiNbO6F
Space group Ima2 (No. 46), 44 atoms in the conventional cell
Cell: a = 7.099 Å, b = 10.115 Å, c = 7.611 Å
Na ×4 at 0.5000 0.0000 0.5346; neighbours 2 F at 2.17 Å, 6 O at 2.46–3.01 Å
Pr ×4 at 0.2500 0.2588 0.7412; neighbours 2 F at 2.31 Å, 6 O at 2.45–2.66 Å
Ti ×4 at 0.0000 0.0000 0.9913; neighbours 6 O at 1.94–1.96 Å
Nb ×4 at 0.2500 0.7398 0.7729; neighbours 6 O at 1.83–2.26 Å
O ×4 at 0.7500 0.9222 0.9938; neighbours 2 Ti at 1.94 Å, 2 Pr at 2.50–2.66 Å
O ×4 at 0.2500 0.8246 0.4975; neighbours 2 Nb at 1.83–2.26 Å, 2 Na at 2.53 Å
O ×8 at 0.4522 0.6274 0.6797; neighbours 1 Ti at 1.96 Å, 1 Nb at 1.96 Å, 1 Pr at 2.45 Å, 1 Na at 3.01 Å
O ×8 at 0.5453 0.1297 0.8054; neighbours 1 Ti at 1.96 Å, 1 Nb at 1.98 Å, 1 Na at 2.46 Å, 1 Pr at 2.52 Å
F ×4 at 0.7500 0.6209 0.9985; neighbours 2 Na at 2.17 Å, 2 Pr at 2.31 Å
Volume 136.6 Å³ per formula unit, formation energy -3468 kJ/mol

* * *

## Crystal structures (±0.03 eV/atom)

Rb3NaNb2O3F10
Space group C2 (No. 5), 76 atoms in the conventional cell
Cell: a = 20.602 Å, b = 5.938 Å, c = 11.985 Å, β = 122.43 °
Rb ×4 at 0.2851 0.5103 0.8912; neighbours 10 F at 2.86–3.27 Å, 2 O at 2.96–3.14 Å
Rb ×4 at 0.9557 0.4937 0.1236; neighbours 12 F at 2.90–3.01 Å
Rb ×4 at 0.8682 0.0123 0.5952; neighbours 3 O at 2.80–3.09 Å, 9 F at 2.91–3.40 Å
Na ×2 at 0.0000 0.0088 0.0000; neighbours 6 F at 2.25–2.32 Å
Na ×2 at 0.0000 0.4994 0.5000; neighbours 4 F at 2.27 Å, 2 O at 2.45 Å
Nb ×4 at 0.9086 0.9958 0.2634; neighbours 1 O at 1.72 Å, 5 F at 1.94–2.14 Å
Nb ×4 at 0.3307 0.0209 0.7473; neighbours 1 O at 1.73 Å, 5 F at 1.92–2.13 Å
O ×4 at 0.8769 0.9872 0.3702; neighbours 1 Nb at 1.72 Å, 1 Rb at 2.80 Å
O ×4 at 0.8592 0.5053 0.3727; neighbours 1 Na at 2.45 Å, 1 Rb at 2.96 Å
O ×4 at 0.2688 0.2360 0.6531; neighbours 1 Nb at 1.73 Å, 3 Rb at 2.98–3.14 Å
F ×4 at 0.3040 0.0019 0.8799; neighbours 1 Nb at 1.94 Å, 3 Rb at 2.92–3.06 Å
F ×4 at 0.9877 0.2294 0.3562; neighbours 1 Nb at 1.97 Å, 1 Na at 2.27 Å, 2 Rb at 2.95–2.99 Å
F ×4 at 0.9879 0.7621 0.3528; neighbours 1 Nb at 1.97 Å, 1 Na at 2.27 Å, 2 Rb at 2.93–3.07 Å
F ×4 at 0.4120 0.7696 0.8698; neighbours 1 Nb at 2.13 Å, 1 Na at 2.25 Å, 4 Rb at 2.98–3.28 Å
F ×4 at 0.4153 0.2251 0.8745; neighbours 1 Nb at 2.00 Å, 1 Na at 2.31 Å, 4 Rb at 2.97–3.40 Å
F ×4 at 0.8416 0.2320 0.1449; neighbours 1 Nb at 1.95 Å, 3 Rb at 2.92–2.94 Å
F ×4 at 0.8410 0.7669 0.1391; neighbours 1 Nb at 1.94 Å, 3 Rb at 2.86–2.95 Å
F ×4 at 0.8855 0.5022 0.6564; neighbours 1 Nb at 1.95 Å, 3 Rb at 2.90–3.09 Å
F ×4 at 0.9512 0.9991 0.1350; neighbours 1 Nb at 2.14 Å, 1 Na at 2.32 Å, 4 Rb at 2.94–3.38 Å
F ×4 at 0.2675 0.7675 0.6496; neighbours 1 Nb at 1.92 Å, 3 Rb at 2.91–3.12 Å
Volume 309.4 Å³ per formula unit, formation energy -2.887 eV/atom

NaYTiNbO6F
Space group Ima2 (No. 46), 44 atoms in the conventional cell
Cell: a = 6.984 Å, b = 10.133 Å, c = 7.517 Å
Na ×4 at 0.5000 0.5000 0.0301; neighbours 2 F at 2.24 Å, 6 O at 2.47–2.91 Å
Y ×4 at 0.2500 0.2313 0.2287; neighbours 2 F at 2.21 Å, 6 O at 2.32–2.87 Å
Ti ×4 at 0.0000 0.5000 0.4858; neighbours 6 O at 1.90–2.00 Å
Nb ×4 at 0.7500 0.2617 0.7733; neighbours 6 O at 1.84–2.22 Å
O ×4 at 0.2500 0.4263 0.5056; neighbours 2 Ti at 1.90 Å, 2 Y at 2.32–2.87 Å
O ×4 at 0.7500 0.3247 0.0022; neighbours 2 Nb at 1.84–2.22 Å, 2 Na at 2.50 Å
O ×8 at 0.0374 0.6312 0.3049; neighbours 1 Ti at 1.92 Å, 1 Nb at 2.00 Å, 1 Na at 2.47 Å, 1 Y at 2.51 Å
O ×8 at 0.9560 0.1278 0.1852; neighbours 1 Nb at 1.94 Å, 1 Ti at 2.00 Å, 1 Y at 2.33 Å, 1 Na at 2.91 Å
F ×4 at 0.2500 0.1366 0.4941; neighbours 2 Y at 2.21 Å, 2 Na at 2.24 Å
Volume 133.0 Å³ per formula unit, formation energy -3.286 eV/atom

Rb2NaNbF6
Space group I4/mmm (No. 139), 20 atoms in the conventional cell
Cell: a = 6.046 Å, c = 8.753 Å
Rb ×4 at 0.5000 0.0000 0.2500; neighbours 12 F at 3.02–3.06 Å
Na ×2 at 0.5000 0.5000 0.0000; neighbours 6 F at 2.23–2.25 Å
Nb ×2 at 0.5000 0.5000 0.5000; neighbours 6 F at 2.04–2.13 Å
F ×4 at 0.0000 0.0000 0.2432; neighbours 1 Nb at 2.13 Å, 1 Na at 2.25 Å, 4 Rb at 3.02 Å
F ×8 at 0.7391 0.2609 0.5000; neighbours 1 Nb at 2.04 Å, 1 Na at 2.23 Å, 4 Rb at 3.06 Å
Volume 160.0 Å³ per formula unit, formation energy -3.020 eV/atom
Same arrangement of atoms: K2NaPdF6, K2CuTiF6, K2AgPdF6, Sr2SnNbO6

NaNdF4
Space group P1 (No. 1), 18 atoms in the conventional cell
Cell: a = 6.055 Å, b = 7.068 Å, c = 7.078 Å, α = 62.90 °, β = 64.75 °, γ = 64.76 °
Na ×1 at 0.6664 0.4789 0.1706; neighbours 6 F at 2.26–2.46 Å
Na ×1 at 0.6631 0.0020 0.6842; neighbours 6 F at 2.25–2.38 Å
Na ×1 at 0.3296 0.4298 0.9064; neighbours 9 F at 2.34–2.66 Å
Nd ×1 at 0.0033 0.9985 0.9980; neighbours 9 F at 2.35–2.44 Å
Nd ×1 at 0.9972 0.4983 0.5050; neighbours 9 F at 2.36–2.46 Å
Nd ×1 at 0.3361 0.9219 0.4080; neighbours 9 F at 2.37–2.41 Å
F ×1 at 0.3662 0.5428 0.5003; neighbours 2 Na at 2.37–2.54 Å, 2 Nd at 2.37–2.39 Å
F ×1 at 0.3692 0.0069 0.0314; neighbours 2 Na at 2.35–2.63 Å, 2 Nd at 2.35–2.39 Å
F ×1 at 0.5903 0.7096 0.6594; neighbours 2 Nd at 2.36–2.39 Å, 2 Na at 2.38–2.57 Å
F ×1 at 0.5947 0.1668 0.1977; neighbours 2 Na at 2.33–2.66 Å, 2 Nd at 2.36 Å
F ×1 at 0.0373 0.2783 0.3159; neighbours 2 Nd at 2.36–2.38 Å, 2 Na at 2.46–2.66 Å
F ×1 at 0.0463 0.8195 0.7690; neighbours 2 Na at 2.31–2.54 Å, 2 Nd at 2.35–2.39 Å
F ×1 at 0.2572 0.6247 0.1302; neighbours 2 Na at 2.33 Å, 2 Nd at 2.39 Å
F ×1 at 0.2777 0.1300 0.6253; neighbours 1 Na at 2.26 Å, 3 Nd at 2.41–2.43 Å
F ×1 at 0.9813 0.3808 0.8840; neighbours 2 Na at 2.26–2.36 Å, 2 Nd at 2.39 Å
F ×1 at 0.9746 0.8868 0.3842; neighbours 1 Na at 2.36 Å, 3 Nd at 2.39–2.43 Å
F ×1 at 0.7557 0.7334 0.2319; neighbours 1 Na at 2.34 Å, 3 Nd at 2.39–2.46 Å
F ×1 at 0.7539 0.2429 0.7463; neighbours 2 Na at 2.25–2.37 Å, 2 Nd at 2.38 Å
Volume 77.8 Å³ per formula unit, formation energy -3.945 eV/atom

Na5Nd4Si4O16F
Space group I-4 (No. 82), 60 atoms in the conventional cell
Cell: a = 11.851 Å, c = 5.450 Å
Na ×8 at 0.3948 0.4116 0.7349; neighbours 7 O at 2.42–2.98 Å
Na ×2 at 0.5000 0.0000 0.7500; neighbours 8 O at 2.55–2.95 Å, 2 F at 2.72 Å
Nd ×8 at 0.8158 0.3832 0.7281; neighbours 7 O at 2.33–2.57 Å, 1 F at 2.59 Å
Si ×8 at 0.6016 0.2477 0.7600; neighbours 4 O at 1.62–1.64 Å
O ×8 at 0.6060 0.3839 0.7210; neighbours 1 Si at 1.63 Å, 4 Na at 2.42–2.98 Å, 1 Nd at 2.49 Å
O ×8 at 0.5465 0.1835 0.5266; neighbours 1 Si at 1.62 Å, 2 Nd at 2.38–2.44 Å, 2 Na at 2.55–2.92 Å
O ×8 at 0.5360 0.2152 0.0121; neighbours 1 Si at 1.62 Å, 2 Nd at 2.33–2.41 Å, 2 Na at 2.61–2.95 Å
O ×8 at 0.2309 0.7027 0.3061; neighbours 1 Si at 1.64 Å, 2 Nd at 2.40–2.57 Å, 1 Na at 2.44 Å
F ×2 at 0.5000 0.0000 0.2500; neighbours 4 Nd at 2.59 Å, 2 Na at 2.72 Å
Volume 382.7 Å³ per formula unit, formation energy -3.249 eV/atom

NaNiF3
Space group Pnma (No. 62), 20 atoms in the conventional cell
Cell: a = 5.507 Å, b = 7.625 Å, c = 5.311 Å
Na ×4 at 0.4414 0.7500 0.5164; neighbours 8 F at 2.25–2.70 Å
Ni ×4 at 0.5000 0.5000 0.0000; neighbours 6 F at 2.00 Å
F ×8 at 0.7993 0.4455 0.1969; neighbours 2 Ni at 2.00 Å, 3 Na at 2.28–2.70 Å
F ×4 at 0.9640 0.2500 0.6045; neighbours 2 Ni at 2.00 Å, 2 Na at 2.25–2.32 Å
Volume 55.7 Å³ per formula unit, formation energy -2.599 eV/atom